## Relaxed crystal structures (calculated, machine-learned potential, ±1.2 kcal/mol per atom)

### Mg2Si
Space group P1 (No. 1), 12 atoms in the conventional cell
Cell: a = 5.618 Å, b = 6.975 Å, c = 7.333 Å, α = 71.33 °, β = 70.03 °, γ = 71.04 °
Mg ×1 at 0.5158 0.1966 0.2654; neighbours 2 Si at 2.68–2.70 Å, 9 Mg at 2.85–3.43 Å
Mg ×1 at 0.5048 0.2511 0.6530; neighbours 4 Si at 2.72–2.94 Å, 9 Mg at 2.96–3.50 Å
Mg ×1 at 0.0173 0.4262 0.0544; neighbours 3 Si at 2.73–2.93 Å, 9 Mg at 2.98–3.50 Å
Mg ×1 at 0.5624 0.4966 0.8924; neighbours 3 Si at 2.65–2.84 Å, 7 Mg at 2.85–3.22 Å
Mg ×1 at 0.9824 0.4977 0.4748; neighbours 2 Si at 2.92 Å, 9 Mg at 3.16–3.49 Å
Mg ×1 at 0.0201 0.0106 0.4152; neighbours 4 Si at 2.73–3.02 Å, 7 Mg at 3.08–3.49 Å
Mg ×1 at 0.5099 0.6629 0.2705; neighbours 4 Si at 2.70–3.02 Å, 7 Mg at 2.98–3.31 Å
Mg ×1 at 0.0037 0.0754 0.8546; neighbours 2 Si at 2.68–2.72 Å, 7 Mg at 3.14–3.43 Å
Si ×1 at 0.7460 0.8216 0.8369; neighbours 3 Si at 2.46–2.56 Å, 6 Mg at 2.65–3.02 Å
Si ×1 at 0.3608 0.0462 0.0428; neighbours 1 Si at 2.55 Å, 6 Mg at 2.68–2.74 Å
Si ×1 at 0.2210 0.6607 0.6711; neighbours 2 Si at 2.44–2.56 Å, 6 Mg at 2.67–2.92 Å
Si ×1 at 0.5558 0.8541 0.5693; neighbours 2 Si at 2.44 Å, 6 Mg at 2.70–3.02 Å
Volume 62.1 Å³ per formula unit, formation energy 7 kcal/mol

### RbMg14Al
Space group P-6m2 (No. 187), 16 atoms in the conventional cell
Cell: a = 6.507 Å, c = 10.613 Å
Rb ×1 at 0.0000 0.0000 0.5000; neighbours 12 Mg at 3.25–3.45 Å
Mg ×3 at 0.9898 0.4949 0.0000; neighbours 10 Mg at 3.08–3.35 Å, 2 Al at 3.25 Å
Mg ×3 at 0.0101 0.5050 0.5000; neighbours 10 Mg at 3.15–3.41 Å, 2 Rb at 3.25 Å
Mg ×6 at 0.1686 0.8314 0.2291; neighbours 10 Mg at 3.08–3.41 Å, 1 Al at 3.09 Å, 1 Rb at 3.45 Å
Mg ×2 at 0.6667 0.3333 0.2583; neighbours 12 Mg at 3.21–3.29 Å
Al ×1 at 0.0000 0.0000 0.0000; neighbours 12 Mg at 3.09–3.25 Å
Volume 389.1 Å³ per formula unit, formation energy 54 kcal/mol

### Rb3Pd
Space group Cm (No. 8), 32 atoms in the conventional cell
Cell: a = 18.826 Å, b = 9.350 Å, c = 13.274 Å, β = 134.77 °
Rb ×4 at 0.1807 0.7490 0.6813; neighbours 4 Pd at 3.44–3.75 Å, 11 Rb at 3.78–5.35 Å
Rb ×4 at 0.8976 0.2505 0.3980; neighbours 2 Pd at 3.49 Å, 9 Rb at 3.78–4.99 Å
Rb ×4 at 0.0025 0.7678 0.8599; neighbours 3 Pd at 3.49–3.51 Å, 10 Rb at 3.77–5.30 Å
Rb ×4 at 0.0032 0.2698 0.1433; neighbours 3 Pd at 3.48–3.51 Å, 10 Rb at 3.77–5.35 Å
Rb ×2 at 0.2551 0.0000 0.5130; neighbours 1 Pd at 3.38 Å, 10 Rb at 4.11–4.68 Å
Rb ×2 at 0.7689 0.0000 0.5321; neighbours 3 Pd at 3.49–3.68 Å, 10 Rb at 4.00–4.68 Å
Rb ×2 at 0.7622 0.0000 0.0070; neighbours 1 Pd at 3.38 Å, 10 Rb at 4.14–4.68 Å
Rb ×2 at 0.7681 0.5000 0.0046; neighbours 3 Pd at 3.50–3.70 Å, 10 Rb at 4.02–4.68 Å
Pd ×2 at 0.3698 0.5000 0.8841; neighbours 8 Rb at 3.38–3.60 Å
Pd ×2 at 0.0208 0.0000 0.6718; neighbours 8 Rb at 3.49–3.75 Å
Pd ×2 at 0.0214 0.5000 0.3690; neighbours 8 Rb at 3.49–3.75 Å
Pd ×2 at 0.3684 0.0000 0.8535; neighbours 8 Rb at 3.38–3.59 Å
Volume 207.4 Å³ per formula unit, formation energy 16 kcal/mol

### Rb3Au7
Space group Cmmm (No. 65), 20 atoms in the conventional cell
Cell: a = 5.538 Å, b = 13.270 Å, c = 7.255 Å
Rb ×4 at 0.0000 0.3370 0.0000; neighbours 12 Au at 3.51–4.05 Å, 5 Rb at 3.61–4.33 Å
Rb ×2 at 0.0000 0.5000 0.5000; neighbours 12 Au at 3.42–3.59 Å, 4 Rb at 4.22 Å
Au ×8 at 0.0000 0.1070 0.3050; neighbours 5 Au at 2.63–2.84 Å, 5 Rb at 3.42–3.77 Å
Au ×4 at 0.2500 0.2500 0.5000; neighbours 6 Au at 2.74–2.77 Å, 6 Rb at 3.59–4.05 Å
Au ×2 at 0.5000 0.5000 0.0000; neighbours 4 Au at 2.63 Å, 4 Rb at 3.51 Å
Volume 266.6 Å³ per formula unit, formation energy -28 kcal/mol